# Relaxed crystal structure (calculated, ±3 kJ/mol per atom)

Ba3PrF9
Space group P1 (No. 1), 13 atoms in the conventional cell
Cell: a = 4.129 Å, b = 4.252 Å, c = 14.365 Å, α = 97.71 °, β = 90.79 °, γ = 118.22 °
Ba ×1 at 0.9631 0.9300 0.9984; neighbours 11 F at 2.58–3.16 Å
Ba ×1 at 0.2051 0.4350 0.7399; neighbours 8 F at 2.60–2.78 Å
Ba ×1 at 0.4460 0.9386 0.4811; neighbours 8 F at 2.53–2.73 Å
Pr ×1 at 0.7059 0.4880 0.2267; neighbours 11 F at 2.34–3.10 Å
F ×1 at 0.2682 0.5405 0.9231; neighbours 4 Ba at 2.60–2.68 Å
F ×1 at 0.8966 0.8182 0.8054; neighbours 4 Ba at 2.60–2.74 Å
F ×1 at 0.7491 0.5461 0.3984; neighbours 1 Pr at 2.44 Å, 3 Ba at 2.69–2.73 Å
F ×1 at 0.5117 0.0491 0.6686; neighbours 4 Ba at 2.63–2.66 Å
F ×1 at 0.1368 0.3217 0.5438; neighbours 4 Ba at 2.59–2.78 Å
F ×1 at 0.0349 0.1173 0.2177; neighbours 3 Pr at 2.38–2.51 Å, 1 Ba at 3.12 Å
F ×1 at 0.3794 0.8178 0.3025; neighbours 3 Pr at 2.53–2.89 Å, 1 Ba at 2.53 Å
F ×1 at 0.3522 0.6872 0.1313; neighbours 3 Pr at 2.48–3.10 Å, 3 Ba at 3.04–3.16 Å
F ×1 at 0.6551 0.3105 0.0632; neighbours 1 Pr at 2.34 Å, 3 Ba at 2.58–2.63 Å
Volume 219.4 Å³ per formula unit, formation energy -5278 kJ/mol